Crystal structure (computed, from a machine-learned potential, ±3 kJ/mol per atom)

### Na5CaHf3SiP5O24
Space group P1 (No. 1), 117 atoms in the conventional cell
Cell: a = 8.965 Å, b = 8.988 Å, c = 22.278 Å, α = 89.47 °, β = 89.92 °, γ = 60.09 °
Na: neighbours 6 to 8 O at 2.21–3.03 Å
Ca: neighbours 6 to 7 O at 2.19–2.90 Å
Hf: neighbours 6 O at 1.95–2.20 Å
Si: neighbours 4 O at 1.60–1.65 Å
P: neighbours 4 O at 1.49–1.58 Å
O: neighbours 0 to 1 P at 1.49–1.58 Å, 0 to 1 Ca at 2.19–2.90 Å, 0 to 3 Na at 2.21–3.03 Å, 0 to 1 Hf at 1.95–2.20 Å, 0 to 1 Si at 1.60–1.65 Å
Volume 518.6 Å³ per formula unit, formation energy -11277 kJ/mol